Relaxed crystal structures (calculated, machine-learned potential, ±0.03 eV/atom)

### Na2Al2Si3O10
Space group C2 (No. 5), 68 atoms in the conventional cell
Cell: a = 15.912 Å, b = 6.377 Å, c = 11.428 Å, β = 133.73 °
Na ×4; neighbours 5 O at 2.39–2.75 Å
Na ×4; neighbours 5 O at 2.35–2.62 Å
Al ×4; neighbours 4 O at 1.75–1.77 Å
Al ×4; neighbours 4 O at 1.72–1.76 Å
Si ×2; neighbours 4 O at 1.61–1.64 Å
Si ×2; neighbours 4 O at 1.61–1.64 Å
Si ×4; neighbours 4 O at 1.59–1.66 Å
Si ×4; neighbours 4 O at 1.61–1.65 Å
O ×4; neighbours 1 Si at 1.61 Å, 1 Al at 1.75 Å, 1 Na at 2.50 Å
O ×4; neighbours 1 Si at 1.61 Å, 1 Al at 1.76 Å, 2 Na at 2.56–2.58 Å
O ×4; neighbours 1 Si at 1.62 Å, 1 Al at 1.77 Å, 1 Na at 2.39 Å
O ×4; neighbours 1 Si at 1.62 Å, 1 Al at 1.76 Å, 1 Na at 2.35 Å
O ×4; neighbours 1 Si at 1.61 Å, 1 Al at 1.76 Å, 1 Na at 2.45 Å
O ×4; neighbours 1 Si at 1.59 Å, 1 Al at 1.74 Å
O ×4; neighbours 1 Si at 1.62 Å, 1 Al at 1.75 Å, 1 Na at 2.53 Å
O ×4; neighbours 1 Si at 1.61 Å, 1 Al at 1.72 Å
O ×4; neighbours 2 Si at 1.64 Å, 1 Na at 2.62 Å
O ×4; neighbours 2 Si at 1.64–1.66 Å, 2 Na at 2.62–2.75 Å
Volume 209.5 Å³ per formula unit, formation energy -3.104 eV/atom

### Na4Al3Si3O12
Space group P-43n (No. 218), 44 atoms in the conventional cell
Cell: a = 8.836 Å
Na ×8; neighbours 3 O at 2.32 Å
Al ×6; neighbours 4 O at 1.74 Å
Si ×6; neighbours 4 O at 1.62 Å
O ×24; neighbours 1 Si at 1.62 Å, 1 Al at 1.74 Å, 1 Na at 2.32 Å
Volume 345.0 Å³ per formula unit, formation energy -2.975 eV/atom

### Na3Al3Si3O16
Space group Cc (No. 9), 100 atoms in the conventional cell
Cell: a = 12.805 Å, b = 12.932 Å, c = 9.070 Å, β = 90.77 °
Na ×4; neighbours 7 O at 2.31–3.01 Å
Na ×4; neighbours 8 O at 2.32–2.97 Å
Na ×4; neighbours 7 O at 2.33–3.03 Å
Al ×4; neighbours 4 O at 1.73–1.74 Å
Al ×4; neighbours 4 O at 1.72–1.75 Å
Al ×4; neighbours 4 O at 1.72–1.75 Å
Si ×4; neighbours 4 O at 1.60–1.62 Å
Si ×4; neighbours 4 O at 1.60–1.63 Å
Si ×4; neighbours 4 O at 1.61–1.62 Å
O ×4; neighbours 1 Si at 1.60 Å, 1 Al at 1.73 Å, 1 Na at 2.78 Å
O ×4; neighbours 1 Si at 1.61 Å, 1 Al at 1.72 Å, 1 Na at 2.67 Å
O ×4; neighbours 1 Si at 1.60 Å, 1 Al at 1.72 Å, 1 Na at 2.73 Å
O ×4; neighbours 1 Si at 1.62 Å, 1 Al at 1.74 Å, 2 Na at 2.33–2.92 Å
O ×4; neighbours 1 Si at 1.62 Å, 1 Al at 1.74 Å, 1 Na at 2.31 Å
O ×4; neighbours 1 Si at 1.62 Å, 1 Al at 1.74 Å, 2 Na at 2.34–2.97 Å
O ×4; neighbours 1 Si at 1.61 Å, 1 Al at 1.73 Å, 1 Na at 2.32 Å
O ×4; neighbours 1 Si at 1.62 Å, 1 Al at 1.74 Å, 2 Na at 2.34–3.01 Å
O ×4; neighbours 1 Si at 1.63 Å, 1 Al at 1.75 Å, 2 Na at 2.39–3.03 Å
O ×4; neighbours 1 Si at 1.62 Å, 1 Al at 1.75 Å, 2 Na at 2.36–2.94 Å
O ×4; neighbours 1 Si at 1.62 Å, 1 Al at 1.74 Å, 2 Na at 2.33–2.88 Å
O ×4; neighbours 1 Si at 1.62 Å, 1 Al at 1.74 Å, 1 Na at 2.35 Å
O ×4; neighbours 2 O at 1.26 Å
O ×4; neighbours 1 O at 1.27 Å, 1 Na at 2.57 Å
O ×4; neighbours 2 Na at 2.50–2.53 Å
O ×4; neighbours 1 O at 1.26 Å, 1 Na at 2.64 Å
Volume 375.5 Å³ per formula unit, formation energy -2.458 eV/atom